Relaxed crystal structures (calculated, ±5 kJ/mol per atom)

LiMn3H4P2O12
Space group P2_1/c (No. 14), 88 atoms in the conventional cell
Cell: a = 7.249 Å, b = 10.222 Å, c = 13.160 Å, β = 117.67 °
Li ×4 at 0.2160 0.3787 0.8292; neighbours 4 O at 2.00–2.16 Å
Mn ×4 at 0.5223 0.7885 0.9576; neighbours 6 O at 1.89–2.27 Å
Mn ×4 at 0.0173 0.2382 0.9633; neighbours 6 O at 1.90–2.22 Å
Mn ×4 at 0.7595 0.4299 0.7674; neighbours 6 O at 1.88–2.25 Å
P ×4 at 0.5421 0.1810 0.8058; neighbours 4 O at 1.52–1.56 Å
P ×4 at 0.0623 0.6804 0.8209; neighbours 4 O at 1.52–1.55 Å
H ×4 at 0.7576 0.3915 0.9567; neighbours 1 O at 0.97 Å
H ×4 at 0.7693 0.9639 0.9435; neighbours 1 O at 0.98 Å
H ×4 at 0.6913 0.6048 0.9291; neighbours 1 O at 0.98 Å
H ×4 at 0.2750 0.9886 0.9257; neighbours 1 O at 0.98 Å
O ×4 at 0.7288 0.6533 0.0005; neighbours 1 H at 0.98 Å, 2 Mn at 1.92–2.01 Å, 1 Li at 2.11 Å
O ×4 at 0.2229 0.1021 0.0005; neighbours 1 H at 0.98 Å, 2 Mn at 1.93–2.01 Å
O ×4 at 0.8586 0.3955 0.9274; neighbours 1 H at 0.97 Å, 2 Mn at 1.90 Å
O ×4 at 0.7637 0.1338 0.8932; neighbours 1 P at 1.56 Å, 1 Mn at 1.95 Å
O ×4 at 0.4287 0.2310 0.8711; neighbours 1 P at 1.53 Å, 1 Li at 2.04 Å, 1 Mn at 2.12 Å
O ×4 at 0.3472 0.9349 0.8932; neighbours 1 H at 0.98 Å, 2 Mn at 1.88 Å
O ×4 at 0.2961 0.6675 0.9088; neighbours 1 P at 1.55 Å, 1 Mn at 1.91 Å
O ×4 at 0.9420 0.7507 0.8729; neighbours 1 P at 1.52 Å, 1 Mn at 2.04 Å
O ×4 at 0.4484 0.7951 0.7703; neighbours 1 P at 1.56 Å, 2 Mn at 1.93–2.27 Å
O ×4 at 0.5675 0.5695 0.7766; neighbours 1 P at 1.52 Å, 1 Mn at 2.04 Å
O ×4 at 0.9707 0.2610 0.7854; neighbours 1 P at 1.54 Å, 1 Li at 2.00 Å, 2 Mn at 2.22–2.25 Å
O ×4 at 0.9949 0.5366 0.7877; neighbours 1 P at 1.55 Å, 1 Mn at 1.94 Å, 1 Li at 2.16 Å
Volume 215.9 Å³ per formula unit, formation energy −4259 kJ/mol

Li3SbP2O8
Space group P2_1/m (No. 11), 28 atoms in the conventional cell
Cell: a = 4.649 Å, b = 6.818 Å, c = 10.098 Å, β = 96.65 °
Li ×2 at 0.0000 0.0000 0.0000; neighbours 6 O at 2.15–2.23 Å
Li ×2 at 0.5327 0.2500 0.7551; neighbours 4 O at 1.91–2.18 Å
Li ×2 at 0.5000 0.0000 0.5000; neighbours 6 O at 1.98–2.29 Å
Sb ×2 at 0.9527 0.7500 0.7189; neighbours 5 O at 2.07–2.38 Å, 1 P at 2.80 Å
P ×2 at 0.4021 0.7500 0.9291; neighbours 4 O at 1.51–1.58 Å, 1 Sb at 2.80 Å
P ×2 at 0.9308 0.2500 0.5798; neighbours 4 O at 1.51–1.59 Å
O ×2 at 0.7081 0.2500 0.9359; neighbours 1 P at 1.51 Å, 3 Li at 1.91–2.23 Å
O ×2 at 0.7281 0.7500 0.9351; neighbours 1 P at 1.51 Å, 2 Li at 2.18 Å
O ×4 at 0.2538 0.9244 0.8429; neighbours 1 P at 1.58 Å, 1 Sb at 2.13 Å, 1 Li at 2.15 Å
O ×4 at 0.8089 0.4300 0.6441; neighbours 1 P at 1.53 Å, 2 Li at 1.98–2.18 Å, 1 Sb at 2.38 Å
O ×2 at 0.2556 0.2500 0.5797; neighbours 1 P at 1.51 Å, 3 Li at 2.07–2.25 Å
O ×2 at 0.2241 0.7500 0.5696; neighbours 1 P at 1.59 Å, 1 Sb at 2.07 Å, 2 Li at 2.29 Å
Volume 159.0 Å³ per formula unit, formation energy −3221 kJ/mol

Ca2MnNbO6
Space group P-1 (No. 2), 20 atoms in the conventional cell
Cell: a = 5.461 Å, b = 5.608 Å, c = 7.560 Å, α = 89.65 °, β = 89.81 °, γ = 86.50 °
Ca ×2 at 0.5143 0.4503 0.7499; neighbours 8 O at 2.35–2.69 Å
Ca ×2 at 0.9983 0.9498 0.7512; neighbours 8 O at 2.32–2.70 Å
Mn ×1 at 0.0000 0.5000 0.0000; neighbours 6 O at 1.92–2.20 Å
Mn ×1 at 0.5000 0.0000 0.5000; neighbours 6 O at 1.91–2.21 Å
Nb ×1 at 0.0000 0.5000 0.5000; neighbours 6 O at 1.95–1.99 Å
Nb ×1 at 0.5000 0.0000 0.0000; neighbours 6 O at 1.95–2.00 Å
O ×2 at 0.7836 0.1875 0.9572; neighbours 1 Nb at 1.95 Å, 1 Mn at 2.20 Å, 3 Ca at 2.32–2.60 Å
O ×2 at 0.6972 0.7072 0.5449; neighbours 1 Mn at 1.94 Å, 1 Nb at 1.99 Å, 3 Ca at 2.37–2.70 Å
O ×2 at 0.1854 0.7802 0.4521; neighbours 1 Nb at 1.95 Å, 1 Mn at 2.21 Å, 3 Ca at 2.34–2.64 Å
O ×2 at 0.2945 0.3005 0.0440; neighbours 1 Mn at 1.93 Å, 1 Nb at 2.00 Å, 3 Ca at 2.38–2.68 Å
O ×2 at 0.4155 0.0275 0.7452; neighbours 1 Mn at 1.91 Å, 1 Nb at 1.99 Å, 2 Ca at 2.35–2.46 Å
O ×2 at 0.0871 0.5267 0.7544; neighbours 1 Mn at 1.92 Å, 1 Nb at 1.99 Å, 2 Ca at 2.35–2.39 Å
Volume 115.5 Å³ per formula unit, formation energy −2874 kJ/mol

La2WO6
Space group P2_12_12_1 (No. 19), 72 atoms in the conventional cell
Cell: a = 5.445 Å, b = 8.966 Å, c = 21.643 Å
La ×4 at 0.4641 0.5841 0.4351; neighbours 8 O at 2.37–2.80 Å
La ×4 at 0.4248 0.6096 0.6650; neighbours 7 O at 2.37–2.52 Å
La ×4 at 0.5392 0.7486 0.9332; neighbours 8 O at 2.34–2.75 Å
La ×4 at 0.4988 0.7439 0.2002; neighbours 8 O at 2.34–2.97 Å
W ×4 at 0.9396 0.5190 0.5580; neighbours 6 O at 1.84–2.16 Å
W ×4 at 0.9918 0.5147 0.3129; neighbours 6 O at 1.87–2.01 Å
O ×4 at 0.2504 0.5168 0.2539; neighbours 1 W at 1.90 Å, 3 La at 2.43–2.97 Å
O ×4 at 0.7736 0.5484 0.1200; neighbours 1 W at 1.87 Å, 3 La at 2.38–2.88 Å
O ×4 at 0.7588 0.5581 0.8702; neighbours 1 W at 1.95 Å, 3 La at 2.42–2.68 Å
O ×4 at 0.3150 0.5462 0.0030; neighbours 1 W at 1.88 Å, 3 La at 2.42–2.75 Å
O ×4 at 0.3215 0.6019 0.1200; neighbours 1 W at 2.16 Å, 3 La at 2.34–2.52 Å
O ×4 at 0.7739 0.6095 0.0040; neighbours 1 W at 2.01 Å, 3 La at 2.35–2.70 Å
O ×4 at 0.2875 0.6223 0.8613; neighbours 1 W at 2.01 Å, 3 La at 2.36–2.80 Å
O ×4 at 0.6615 0.6293 0.7583; neighbours 1 W at 1.94 Å, 2 La at 2.34–2.40 Å
O ×4 at 0.1217 0.6617 0.3660; neighbours 1 W at 1.89 Å, 2 La at 2.41–2.49 Å
O ×4 at 0.1001 0.6775 0.5977; neighbours 1 W at 1.88 Å, 2 La at 2.37 Å
O ×4 at 0.7703 0.6698 0.5196; neighbours 1 W at 1.84 Å, 2 La at 2.59–2.64 Å
O ×4 at 0.7889 0.6641 0.2805; neighbours 1 W at 1.87 Å, 2 La at 2.46 Å
Volume 132.1 Å³ per formula unit, formation energy −2809 kJ/mol

SnBr2
Space group Pnma (No. 62), 12 atoms in the conventional cell
Cell: a = 8.390 Å, b = 4.173 Å, c = 10.386 Å
Sn ×4 at 0.3717 0.7500 0.6676; neighbours 6 Br at 2.77–3.38 Å
Br ×4 at 0.6684 0.7500 0.5515; neighbours 4 Sn at 2.77–3.38 Å
Br ×4 at 0.9868 0.7500 0.3177; neighbours 2 Sn at 2.86 Å
Volume 90.9 Å³ per formula unit, formation energy −242 kJ/mol

SmBr3
Space group Cmcm (No. 63), 16 atoms in the conventional cell
Cell: a = 4.047 Å, b = 12.653 Å, c = 9.032 Å
Sm ×4 at 0.5000 0.2426 0.2500; neighbours 8 Br at 2.86–3.10 Å
Br ×8 at 0.0000 0.3538 0.4343; neighbours 3 Sm at 2.97–3.10 Å
Br ×4 at 0.5000 0.4168 0.7500; neighbours 2 Sm at 2.86 Å
Volume 115.6 Å³ per formula unit, formation energy −829 kJ/mol

LiSmS2
Space group P4/mmm (No. 123), 4 atoms in the conventional cell
Cell: a = 3.962 Å, c = 5.363 Å
Li ×1 at 0.5000 0.5000 0.0000; neighbours 6 S at 2.68–2.80 Å
Sm ×1 at 0.0000 0.0000 0.5000; neighbours 6 S at 2.68–2.80 Å
S ×1 at 0.5000 0.5000 0.5000; neighbours 2 Li at 2.68 Å, 4 Sm at 2.80 Å
S ×1 at 0.0000 0.0000 0.0000; neighbours 2 Sm at 2.68 Å, 4 Li at 2.80 Å
Volume 84.2 Å³ per formula unit, formation energy −773 kJ/mol
Same arrangement of atoms: LiDySe2, PrUN2, SrCaO2, LiCoO2

Li9Co7O16
Space group P2/m (No. 10), 32 atoms in the conventional cell
Cell: a = 4.847 Å, b = 11.197 Å, c = 4.916 Å, β = 109.15 °
Li ×2 at 0.0000 0.2510 0.0000; neighbours 6 O at 1.97–2.09 Å
Li ×2 at 0.5000 0.1260 0.0000; neighbours 6 O at 2.07 Å
Li ×1 at 0.0000 0.0000 0.0000; neighbours 6 O at 2.07 Å
Li ×2 at 0.5000 0.6194 0.0000; neighbours 6 O at 2.06–2.12 Å
Li ×1 at 0.0000 0.5000 0.0000; neighbours 6 O at 1.96–2.11 Å
Li ×1 at 0.5000 0.5000 0.5000; neighbours 6 O at 2.01 Å
Co ×2 at 0.0000 0.3770 0.5000; neighbours 6 O at 1.87–1.93 Å
Co ×2 at 0.5000 0.2525 0.5000; neighbours 6 O at 1.86–1.93 Å
Co ×2 at 0.0000 0.1254 0.5000; neighbours 6 O at 1.91 Å
Co ×1 at 0.5000 0.0000 0.5000; neighbours 6 O at 1.91 Å
O ×4 at 0.7592 0.2502 0.2809; neighbours 3 Co at 1.90–1.93 Å, 3 Li at 2.07–2.12 Å
O ×4 at 0.2603 0.1245 0.2813; neighbours 3 Co at 1.91–1.93 Å, 3 Li at 2.07 Å
O ×2 at 0.7604 0.0000 0.2807; neighbours 3 Co at 1.91 Å, 3 Li at 2.07 Å
O ×4 at 0.2478 0.6336 0.2767; neighbours 2 Co at 1.86–1.88 Å, 4 Li at 1.97–2.11 Å
O ×2 at 0.7806 0.5000 0.2716; neighbours 2 Co at 1.87 Å, 4 Li at 1.96–2.06 Å
Volume 252.1 Å³ per formula unit, formation energy −5391 kJ/mol